# Crystal structure (computed, ±0.7 kcal/mol per atom)

MgZn2Mo3O8
Space group Cm (No. 8), 28 atoms in the conventional cell
Cell: a = 10.758 Å, b = 5.774 Å, c = 5.151 Å, β = 107.87 °
Mg ×2 at 0.2391 0.0000 0.9436; neighbours 6 O at 1.94–2.19 Å
Zn ×2 at 0.3541 0.0000 0.4495; neighbours 4 O at 1.82–2.16 Å
Zn ×2 at 0.1880 0.5000 0.6251; neighbours 4 O at 1.97 Å
Mo ×2 at 0.4929 0.5000 0.4338; neighbours 6 O at 2.06–2.21 Å, 2 Mo at 2.48 Å
Mo ×4 at 0.0028 0.7770 0.0289; neighbours 6 O at 2.02–2.13 Å, 2 Mo at 2.48–2.57 Å
O ×2 at 0.1014 0.5000 0.2270; neighbours 1 Zn at 1.97 Å, 2 Mo at 2.02 Å
O ×2 at 0.3919 0.0000 0.8181; neighbours 1 Zn at 1.82 Å, 1 Mg at 1.94 Å, 2 Mo at 2.09 Å
O ×2 at 0.1452 0.0000 0.2628; neighbours 3 Mo at 2.08 Å, 1 Zn at 2.16 Å, 1 Mg at 2.18 Å
O ×2 at 0.3819 0.5000 0.7317; neighbours 1 Zn at 1.99 Å, 3 Mo at 2.11–2.21 Å
O ×4 at 0.3623 0.7436 0.2168; neighbours 1 Zn at 1.92 Å, 2 Mo at 2.03–2.06 Å, 1 Mg at 2.19 Å
O ×4 at 0.1055 0.2277 0.7357; neighbours 1 Zn at 1.97 Å, 1 Mg at 2.00 Å, 2 Mo at 2.11–2.13 Å
Volume 152.3 Å³ per formula unit, formation energy -645 kcal/mol


# Crystal structures (±0.03 eV/atom)

TlCl
Space group Fm-3m (No. 225), 8 atoms in the conventional cell
Cell: a = 6.353 Å
Tl ×4 at 0.0000 0.5000 0.5000; neighbours 6 Cl at 3.18 Å
Cl ×4 at 0.5000 0.0000 0.0000; neighbours 6 Tl at 3.18 Å
Volume 64.1 Å³ per formula unit, formation energy -1.032 eV/atom
Same arrangement of atoms: CaS, CdSe, YS, KS

GaCl3
Space group P-1 (No. 2), 8 atoms in the conventional cell
Cell: a = 6.743 Å, b = 6.811 Å, c = 6.846 Å, α = 61.37 °, β = 60.53 °, γ = 60.55 °
Ga ×2 at 0.8401 0.0889 0.2314; neighbours 4 Cl at 2.10–2.29 Å
Cl ×2 at 0.1949 0.1785 0.4348; neighbours 1 Ga at 2.12 Å
Cl ×2 at 0.7596 0.0014 0.9989; neighbours 2 Ga at 2.29 Å
Cl ×2 at 0.6774 0.4525 0.1962; neighbours 1 Ga at 2.10 Å
Volume 113.2 Å³ per formula unit, formation energy -1.353 eV/atom

Hf
Space group Im-3m (No. 229), 2 atoms in the conventional cell
Cell: a = 3.537 Å
Hf ×2 at 0.0000 0.0000 0.0000; neighbours 14 Hf at 3.06–3.54 Å
Volume 22.1 Å³ per formula unit, formation energy 0.188 eV/atom
Same arrangement of atoms: Ni, Ba, W, Np